Relaxed crystal structures (calculated, from a machine-learned potential, ±1.2 kcal/mol per atom)

ZrMn6Sn6
Space group P6/mmm (No. 191), 13 atoms in the conventional cell
Cell: a = 5.395 Å, c = 8.929 Å
Zr ×1 at 0.0000 0.0000 0.0000; neighbours 8 Sn at 2.93–3.11 Å, 12 Mn at 3.49 Å
Mn ×6 at 0.0000 0.5000 0.2474; neighbours 4 Mn at 2.70 Å, 6 Sn at 2.70–2.79 Å, 2 Zr at 3.49 Å
Sn ×2 at 0.3333 0.6667 0.0000; neighbours 6 Mn at 2.70 Å, 3 Sn at 3.11 Å, 3 Zr at 3.11 Å
Sn ×2 at 0.3333 0.6667 0.5000; neighbours 6 Mn at 2.74 Å, 9 Sn at 3.11–3.47 Å
Sn ×2 at 0.0000 0.0000 0.3287; neighbours 6 Mn at 2.79 Å, 1 Zr at 2.93 Å, 7 Sn at 3.06–3.47 Å
Volume 225.1 Å³ per formula unit, formation energy -61 kcal/mol

SrTa2Mn
Space group R-3m (No. 166), 12 atoms in the conventional cell
Cell: a = 4.120 Å, c = 19.439 Å
Sr ×3 at 0.6667 0.3333 0.8333; neighbours 8 Ta at 3.41–4.03 Å, 6 Mn at 4.02 Å, 6 Sr at 4.12 Å
Ta ×6 at 0.3333 0.6667 0.9593; neighbours 3 Mn at 2.51 Å, 9 Ta at 2.86–4.12 Å, 4 Sr at 3.41–4.03 Å
Mn ×3 at 0.3333 0.6667 0.6667; neighbours 6 Ta at 2.51 Å, 6 Sr at 4.02 Å
Volume 95.2 Å³ per formula unit, formation energy 64 kcal/mol

Ta2VMn
Space group P4/mmm (No. 123), 4 atoms in the conventional cell
Cell: a = 4.396 Å, c = 3.102 Å
Ta ×2 at 0.0000 0.5000 0.5000; neighbours 4 V at 2.69 Å, 4 Mn at 2.69 Å, 6 Ta at 3.10 Å
Mn ×1 at 0.0000 0.0000 0.0000; neighbours 8 Ta at 2.69 Å, 2 Mn at 3.10 Å, 4 V at 3.11 Å
V ×1 at 0.5000 0.5000 0.0000; neighbours 8 Ta at 2.69 Å, 2 V at 3.10 Å, 4 Mn at 3.11 Å
Volume 60.0 Å³ per formula unit, formation energy -8 kcal/mol

TaVMn2
Space group Fm-3m (No. 225), 16 atoms in the conventional cell
Cell: a = 5.954 Å
Ta ×4 at 0.5000 0.5000 0.0000; neighbours 8 Mn at 2.58 Å, 6 V at 2.98 Å, 12 Ta at 4.21 Å
Mn ×8 at 0.7500 0.2500 0.7500; neighbours 4 Ta at 2.58 Å, 4 V at 2.58 Å, 6 Mn at 2.98 Å
V ×4 at 0.5000 0.5000 0.5000; neighbours 8 Mn at 2.58 Å, 6 Ta at 2.98 Å
Volume 52.8 Å³ per formula unit, formation energy -18 kcal/mol

Relaxed crystal structures (±0.05 eV per atom)

ZrTaMn2
Space group P4/mmm (No. 123), 4 atoms in the conventional cell
Cell: a = 4.416 Å, c = 3.109 Å
Zr ×1 at 0.5000 0.5000 0.0000; neighbours 8 Mn at 2.70 Å, 2 Zr at 3.11 Å, 4 Ta at 3.12 Å
Ta ×1 at 0.0000 0.0000 0.0000; neighbours 8 Mn at 2.70 Å, 2 Ta at 3.11 Å, 4 Zr at 3.12 Å
Mn ×2 at 0.0000 0.5000 0.5000; neighbours 4 Zr at 2.70 Å, 4 Ta at 2.70 Å, 6 Mn at 3.11 Å
Volume 60.6 Å³ per formula unit, formation energy -0.41 eV per formula unit
Same arrangement of atoms: TiMoW2, Pd2AgSb, Mg2IrCd, Hf2ReAg

---

TbMn12
Space group I4/mmm (No. 139), 26 atoms in the conventional cell
Cell: a = 8.522 Å, c = 4.706 Å
Tb ×2 at 0.0000 0.0000 0.0000; neighbours 20 Mn at 3.04–3.23 Å, 2 Tb at 4.71 Å
Mn ×8 at 0.2500 0.2500 0.2500; neighbours 10 Mn at 2.35–2.62 Å, 2 Tb at 3.23 Å
Mn ×8 at 0.8628 0.5000 0.5000; neighbours 13 Mn at 2.34–2.88 Å, 1 Tb at 3.09 Å
Mn ×8 at 0.2751 0.5000 0.0000; neighbours 10 Mn at 2.44–2.71 Å, 2 Tb at 3.04 Å
Volume 170.9 Å³ per formula unit, formation energy -0.15 eV per formula unit
Same arrangement of atoms: HoMn12, YFe12, YMn12, DyMn12

---

Tb6Mn23
Space group Fm-3m (No. 225), 116 atoms in the conventional cell
Cell: a = 12.371 Å
Tb ×24 at 0.5000 0.0000 0.2035; neighbours 13 Mn at 3.03–3.67 Å, 4 Tb at 3.56 Å
Mn ×4 at 0.0000 0.5000 0.5000; neighbours 8 Mn at 2.57 Å, 6 Tb at 3.67 Å
Mn ×24 at 0.2500 0.2500 0.0000; neighbours 8 Mn at 2.53–2.72 Å, 4 Tb at 3.15 Å
Mn ×32 at 0.1201 0.6201 0.3799; neighbours 10 Mn at 2.57–2.97 Å, 3 Tb at 3.03 Å
Mn ×32 at 0.3242 0.8242 0.1758; neighbours 9 Mn at 2.53–2.71 Å, 3 Tb at 3.10 Å
Volume 473.4 Å³ per formula unit, formation energy -0.90 eV per formula unit
Same arrangement of atoms: Dy6Mn23, Tm6Mn23, Hf6Co23, Nd6Mn23

---

Ti2MnTc
Space group Fm-3m (No. 225), 16 atoms in the conventional cell
Cell: a = 6.128 Å
Ti ×8 at 0.2500 0.7500 0.7500; neighbours 4 Tc at 2.65 Å, 4 Mn at 2.65 Å, 6 Ti at 3.06 Å
Mn ×4 at 0.0000 0.0000 0.0000; neighbours 8 Ti at 2.65 Å, 6 Tc at 3.06 Å
Tc ×4 at 0.0000 0.0000 0.5000; neighbours 8 Ti at 2.65 Å, 6 Mn at 3.06 Å
Volume 57.5 Å³ per formula unit, formation energy -1.27 eV per formula unit
Same arrangement of atoms: NiCu2Sn, CrRu2Sn, Ta2FeRu, CrCo2As